# Crystal structures (computed, ±0.03 eV per atom)

LiVC2O6
Space group P2_1 (No. 4), 20 atoms in the conventional cell
Cell: a = 6.010 Å, b = 4.519 Å, c = 7.012 Å, β = 101.94 °
Li ×2 at 0.1764 0.2905 0.5660; neighbours 4 O at 1.94–2.15 Å
V ×2 at 0.7296 0.7635 0.9080; neighbours 7 O at 1.96–2.30 Å
C ×2 at 0.2269 0.7885 0.8773; neighbours 3 O at 1.26–1.30 Å
C ×2 at 0.7330 0.2585 0.6320; neighbours 3 O at 1.26–1.31 Å
O ×2 at 0.0605 0.9382 0.9209; neighbours 1 C at 1.30 Å, 2 V at 2.12 Å
O ×2 at 0.2111 0.5160 0.8400; neighbours 1 C at 1.26 Å, 1 V at 2.07 Å, 1 Li at 2.15 Å
O ×2 at 0.4088 0.9426 0.8903; neighbours 1 C at 1.28 Å, 2 V at 2.07–2.30 Å
O ×2 at 0.6366 0.4182 0.7420; neighbours 1 C at 1.28 Å, 1 V at 1.96 Å
O ×2 at 0.7138 0.9722 0.6478; neighbours 1 C at 1.31 Å, 1 Li at 1.94 Å, 1 V at 2.04 Å
O ×2 at 0.8405 0.3648 0.5118; neighbours 1 C at 1.26 Å, 2 Li at 2.00 Å
Volume 93.1 Å³ per formula unit, formation energy -18.82 eV per formula unit

---

LiVC2O6
Space group P-1 (No. 2), 40 atoms in the conventional cell
Cell: a = 7.229 Å, b = 7.898 Å, c = 8.695 Å, α = 103.27 °, β = 99.51 °, γ = 107.14 °
Li ×2 at 0.8445 0.6856 0.6883; neighbours 4 O at 1.93–2.17 Å
Li ×2 at 0.0521 0.2328 0.8354; neighbours 4 O at 1.88–2.03 Å
V ×2 at 0.2351 0.7213 0.4485; neighbours 6 O at 1.91–2.11 Å
V ×2 at 0.5635 0.7931 0.9501; neighbours 7 O at 1.98–2.21 Å
C ×2 at 0.2330 0.9394 0.7889; neighbours 3 O at 1.27–1.29 Å
C ×2 at 0.6674 0.9322 0.6674; neighbours 3 O at 1.27–1.29 Å
C ×2 at 0.2091 0.4889 0.6629; neighbours 3 O at 1.24–1.30 Å
C ×2 at 0.3279 0.5494 0.1270; neighbours 3 O at 1.26–1.30 Å
O ×2 at 0.2167 0.9081 0.3268; neighbours 1 C at 1.28 Å, 1 V at 2.03 Å, 1 Li at 2.03 Å
O ×2 at 0.1330 0.8254 0.6510; neighbours 1 C at 1.27 Å, 1 V at 2.11 Å, 1 Li at 2.17 Å
O ×2 at 0.4076 0.9508 0.8632; neighbours 1 C at 1.29 Å, 2 V at 2.09–2.21 Å
O ×2 at 0.5143 0.8432 0.5486; neighbours 1 C at 1.27 Å, 1 V at 1.91 Å
O ×2 at 0.4084 0.7046 0.1065; neighbours 1 C at 1.26 Å, 1 V at 2.02 Å
O ×2 at 0.8312 0.9437 0.1301; neighbours 1 C at 1.28 Å, 1 Li at 1.88 Å, 1 V at 2.10 Å
O ×2 at 0.7186 0.8589 0.7782; neighbours 1 C at 1.29 Å, 1 Li at 1.95 Å, 1 V at 2.08 Å
O ×2 at 0.9458 0.6215 0.3137; neighbours 1 C at 1.28 Å, 1 Li at 1.92 Å, 1 V at 2.04 Å
O ×2 at 0.2044 0.4994 0.5157; neighbours 1 C at 1.30 Å, 1 Li at 1.93 Å, 1 V at 1.94 Å
O ×2 at 0.3614 0.5792 0.7762; neighbours 1 C at 1.24 Å, 1 V at 1.98 Å
O ×2 at 0.2650 0.5416 0.2558; neighbours 1 C at 1.28 Å, 1 Li at 1.94 Å, 1 V at 2.02 Å
O ×2 at 0.2964 0.3919 0.0217; neighbours 1 C at 1.30 Å, 1 Li at 2.03 Å, 1 V at 2.04 Å
Volume 111.7 Å³ per formula unit, formation energy -18.98 eV per formula unit

---

LiVC2O6
Space group R-3 (No. 148), 30 atoms in the conventional cell
Cell: a = 4.594 Å, c = 14.805 Å
Li ×3 at 0.0000 0.0000 0.0000; neighbours 6 O at 2.14 Å
V ×3 at 0.3333 0.6667 0.1667; neighbours 6 O at 2.01 Å
C ×6 at 0.6667 0.3333 0.0874; neighbours 3 O at 1.28 Å
O ×18 at 0.2733 0.9890 0.2461; neighbours 1 C at 1.28 Å, 1 V at 2.01 Å, 1 Li at 2.14 Å
Volume 90.2 Å³ per formula unit, formation energy -19.79 eV per formula unit

* * *

### Li3V2C4O12
Space group P2_1 (No. 4), 42 atoms in the conventional cell
Cell: a = 6.090 Å, b = 9.586 Å, c = 7.471 Å, β = 90.16 °
Li ×2 at 0.3962 0.5029 0.2778; neighbours 4 O at 1.93–2.21 Å
Li ×2 at 0.6436 0.4765 0.9887; neighbours 5 O at 1.89–2.10 Å
Li ×2 at 0.3841 0.5061 0.6427; neighbours 4 O at 1.92–2.17 Å
V ×2 at 0.1061 0.2782 0.0433; neighbours 5 O at 1.99–2.19 Å
V ×2 at 0.9592 0.8032 0.5290; neighbours 6 O at 1.96–2.10 Å
C ×2 at 0.1220 0.0324 0.2951; neighbours 3 O at 1.24–1.32 Å
C ×2 at 0.9768 0.5600 0.2337; neighbours 3 O at 1.25–1.32 Å
C ×2 at 0.3981 0.7302 0.0009; neighbours 3 O at 1.26–1.30 Å
C ×2 at 0.5506 0.2650 0.4895; neighbours 3 O at 1.25–1.31 Å
O ×2 at 0.9600 0.9511 0.3341; neighbours 1 C at 1.29 Å, 1 V at 2.03 Å, 1 Li at 2.17 Å
O ×2 at 0.0759 0.4383 0.2510; neighbours 1 C at 1.32 Å, 1 Li at 2.06 Å, 2 V at 2.10–2.19 Å
O ×2 at 0.3121 0.9928 0.2663; neighbours 1 C at 1.24 Å, 2 Li at 1.93–1.97 Å
O ×2 at 0.0717 0.1662 0.2785; neighbours 1 C at 1.32 Å, 2 V at 1.96–2.07 Å
O ×2 at 0.8846 0.5872 0.0857; neighbours 1 C at 1.27 Å, 1 Li at 1.95 Å, 1 V at 2.07 Å
O ×2 at 0.4147 0.6031 0.0441; neighbours 1 C at 1.26 Å, 2 Li at 1.89–2.00 Å
O ×2 at 0.4358 0.3070 0.0462; neighbours 1 C at 1.30 Å, 1 V at 2.03 Å, 1 Li at 2.10 Å
O ×2 at 0.7842 0.2956 0.9984; neighbours 1 C at 1.28 Å, 1 Li at 1.94 Å, 1 V at 1.99 Å
O ×2 at 0.0179 0.1429 0.6367; neighbours 1 C at 1.25 Å, 1 V at 1.98 Å
O ×2 at 0.5483 0.1405 0.5398; neighbours 1 C at 1.25 Å, 2 Li at 1.92 Å
O ×2 at 0.6281 0.8409 0.5122; neighbours 1 C at 1.31 Å, 2 Li at 1.96–2.21 Å, 1 V at 2.05 Å
O ×2 at 0.2767 0.8267 0.5700; neighbours 1 C at 1.29 Å, 1 V at 1.97 Å
Volume 218.1 Å³ per formula unit, formation energy -39.88 eV per formula unit

### Li3V2C2O10
Space group P1 (No. 1), 68 atoms in the conventional cell
Cell: a = 5.834 Å, b = 9.399 Å, c = 11.671 Å, α = 89.61 °, β = 89.21 °, γ = 89.43 °
Li: neighbours 6 O at 1.91–2.35 Å
V: neighbours 6 O at 1.62–2.57 Å
C: neighbours 3 O at 1.24–1.32 Å
O: neighbours 0 to 2 V at 1.62–2.57 Å, 1 to 3 Li at 1.91–2.35 Å, 0 to 1 C at 1.24–1.32 Å
Volume 160.0 Å³ per formula unit, formation energy -36.12 eV per formula unit

### Li4V3C6O18
Space group P-1 (No. 2), 31 atoms in the conventional cell
Cell: a = 4.713 Å, b = 5.543 Å, c = 12.464 Å, α = 89.18 °, β = 79.34 °, γ = 70.55 °
Li ×2 at 0.0936 0.3607 0.5795; neighbours 4 O at 1.87–2.04 Å
Li ×2 at 0.6199 0.6139 0.1057; neighbours 4 O at 1.94–2.02 Å
V ×2 at 0.3271 0.0286 0.3285; neighbours 6 O at 1.90–2.14 Å
V ×1 at 0.0000 0.0000 0.0000; neighbours 6 O at 2.10–2.12 Å
C ×2 at 0.3131 0.7669 0.5456; neighbours 3 O at 1.26–1.31 Å
C ×2 at 0.6417 0.7554 0.8849; neighbours 3 O at 1.27–1.31 Å
C ×2 at 0.0185 0.2063 0.7811; neighbours 3 O at 1.26–1.30 Å
O ×2 at 0.3765 0.7376 0.8931; neighbours 1 C at 1.27 Å, 1 Li at 1.94 Å, 1 V at 2.12 Å
O ×2 at 0.9517 0.2660 0.4464; neighbours 1 C at 1.31 Å, 2 Li at 2.04 Å, 1 V at 2.14 Å
O ×2 at 0.9217 0.1942 0.6911; neighbours 1 C at 1.30 Å, 1 Li at 1.87 Å, 1 V at 2.01 Å
O ×2 at 0.8414 0.2249 0.8719; neighbours 1 C at 1.26 Å, 1 Li at 2.02 Å, 1 V at 2.10 Å
O ×2 at 0.4597 0.7913 0.4503; neighbours 1 C at 1.29 Å, 1 Li at 1.95 Å, 1 V at 2.04 Å
O ×2 at 0.8012 0.7626 0.7880; neighbours 1 C at 1.31 Å, 1 V at 1.90 Å
O ×2 at 0.4260 0.7666 0.6294; neighbours 1 C at 1.26 Å, 1 V at 2.01 Å
O ×2 at 0.7581 0.7595 0.9688; neighbours 1 C at 1.27 Å, 1 Li at 1.97 Å, 1 V at 2.10 Å
O ×2 at 0.7057 0.7946 0.2253; neighbours 1 C at 1.29 Å, 1 Li at 1.98 Å, 1 V at 2.04 Å
Volume 301.3 Å³ per formula unit, formation energy -60.63 eV per formula unit

### LiVC2O6
Space group P2_1 (No. 4), 20 atoms in the conventional cell
Cell: a = 6.071 Å, b = 4.656 Å, c = 7.190 Å, β = 108.32 °
Li ×2 at 0.1862 0.9747 0.0784; neighbours 4 O at 1.95–2.16 Å
V ×2 at 0.7611 0.4954 0.3820; neighbours 6 O at 1.94–2.19 Å
C ×2 at 0.7555 0.9756 0.1323; neighbours 3 O at 1.25–1.33 Å
C ×2 at 0.2456 0.5404 0.3835; neighbours 3 O at 1.24–1.31 Å
O ×2 at 0.8597 0.0838 0.0245; neighbours 1 C at 1.25 Å, 2 Li at 1.95 Å
O ×2 at 0.7361 0.6919 0.1388; neighbours 1 C at 1.33 Å, 1 V at 1.94 Å, 1 Li at 2.04 Å
O ×2 at 0.6618 0.1204 0.2372; neighbours 1 C at 1.27 Å, 1 V at 2.03 Å
O ×2 at 0.4299 0.4472 0.3662; neighbours 1 C at 1.24 Å, 1 V at 1.99 Å
O ×2 at 0.1892 0.8072 0.3596; neighbours 1 C at 1.29 Å, 1 V at 1.99 Å, 1 Li at 2.16 Å
O ×2 at 0.8988 0.8635 0.5735; neighbours 1 C at 1.31 Å, 2 V at 2.08–2.19 Å
Volume 96.5 Å³ per formula unit, formation energy -19.00 eV per formula unit